MNi2B2C (I4/mmm), M = Ce, Sm, Eu, Gd, Tb, Dy, Ho, Er, Tm, Yb and Lu (computed, ±0.05 eV/atom)

compound,a (Å),c (Å),formation energy from the elements (eV/atom)
CeNi2B2C,3.612,10.238,-0.518
SmNi2B2C,3.601,10.216,-0.511
EuNi2B2C,3.614,10.165,-0.354
GdNi2B2C,3.567,10.313,-0.514
TbNi2B2C,3.539,10.382,-0.528
DyNi2B2C,3.516,10.436,-0.536
HoNi2B2C,3.501,10.475,-0.540
ErNi2B2C,3.486,10.503,-0.543
TmNi2B2C,3.473,10.526,-0.536
YbNi2B2C,3.477,10.491,-0.431
LuNi2B2C,3.455,10.559,-0.527

---

Polymorphs of BaNi2B2 (±7 meV/atom)

A) P2_1/c, 75.0 Å³ per formula unit, energy above the lowest 3 meV/atom; a = 3.900 Å, b = 11.898 Å, c = 6.546 Å, β = 98.8 °
   Ba: 8 Ni at 2.93–3.46 Å, 7 B at 3.08–3.48 Å, 7 Ba at 3.55–4.90 Å
   Ni: 3 to 4 B at 1.99–2.47 Å, 3 Ni at 2.56–2.72 Å, 4 Ba at 2.93–3.46 Å
   B: 1 to 2 B at 1.65–1.67 Å, 3 to 4 Ni at 1.99–2.47 Å, 3 to 4 Ba at 3.08–3.48 Å
B) P-1, 75.0 Å³ per formula unit, energy above the lowest 0 meV/atom; a = 3.863 Å, b = 7.763 Å, c = 10.596 Å, α = 106.0 °, β = 95.5 °, γ = 97.2 °
   Ba: 8 to 9 Ni at 2.91–3.97 Å, 6 to 8 B at 2.98–3.67 Å, 6 Ba at 3.36–5.26 Å
   Ni: 3 to 5 B at 1.97–2.39 Å, 2 to 5 Ni at 2.36–3.03 Å, 4 to 5 Ba at 2.91–3.97 Å
   B: 1 to 2 B at 1.72–1.79 Å, 3 to 5 Ni at 1.97–2.39 Å, 2 to 4 Ba at 2.98–3.67 Å

---

E4NiB13 (P4/mnc), E = Gd, Ho, Er, Tm, Yb and Lu (±5 kJ/mol per atom)

Gd4NiB13: a 7.350 Å; c 6.977 Å; volume per formula unit 188.4 Å³; energy of formation -809 kJ/mol. Ho4NiB13: a 7.268 Å; c 6.837 Å; volume per formula unit 180.6 Å³; energy of formation -944 kJ/mol. Er4NiB13: a 7.246 Å; c 6.805 Å; volume per formula unit 178.7 Å³; energy of formation -964 kJ/mol. Tm4NiB13: a 7.225 Å; c 6.775 Å; volume per formula unit 176.8 Å³; energy of formation -959 kJ/mol. Yb4NiB13: a 7.216 Å; c 6.743 Å; volume per formula unit 175.6 Å³; energy of formation -705 kJ/mol. Lu4NiB13: a 7.193 Å; c 6.735 Å; volume per formula unit 174.2 Å³; energy of formation -958 kJ/mol.

---

Polymorphs of Fe2NiB (±0.6 kcal/mol)

1) I-4, 38.4 Å³ per formula unit, relative energy 0.0 kcal/mol
   Fe: 4 B at 2.16–2.20 Å, 8 Fe at 2.40–3.22 Å, 4 Ni at 2.41–3.30 Å
   Fe: 2 B at 2.15–2.20 Å, 8 Fe at 2.37–3.22 Å, 5 Ni at 2.41–2.70 Å
   Ni: 3 B at 2.10–2.26 Å, 9 Fe at 2.41–3.30 Å, 2 Ni at 2.55 Å
   B: 3 Ni at 2.10–2.26 Å, 6 Fe at 2.15–2.20 Å
2) Pnma, 38.8 Å³ per formula unit, relative energy 1.0 kcal/mol
   Fe: 3 B at 2.09–2.25 Å, 6 Fe at 2.46–2.81 Å, 5 Ni at 2.53–2.72 Å
   Ni: 2 B at 2.02 Å, 10 Fe at 2.53–2.72 Å, 2 Ni at 2.85 Å
   B: 2 Ni at 2.02 Å, 6 Fe at 2.09–2.25 Å

---

Polymorphs of Mg6NiB (±7 meV/atom)

1) Amm2, 150.6 Å³ per formula unit, energy above the lowest 0 meV/atom; a = 3.184 Å, b = 9.225 Å, c = 10.252 Å
   Mg (0.000, 0.166, 0.122): 2 B at 2.51 Å, 1 Ni at 2.76 Å, 10 Mg at 3.06–3.49 Å
   Mg (0.000, 0.500, 0.341): 10 Mg at 3.00–3.26 Å
   Mg (0.500, 0.273, 0.874): 1 B at 2.52 Å, 2 Ni at 2.65 Å, 9 Mg at 3.00–3.18 Å
   Mg (0.500, 0.500, 0.084): 2 Ni at 2.91 Å, 10 Mg at 3.00–3.49 Å
   Ni (0.000, 0.500, 0.846): 2 B at 1.94 Å, 8 Mg at 2.65–2.91 Å
   B (0.500, 0.500, 0.738): 2 Ni at 1.94 Å, 6 Mg at 2.51 Å

2) Pmm2, 146.9 Å³ per formula unit, energy above the lowest 141 meV/atom; a = 3.803 Å, b = 5.426 Å, c = 7.117 Å
   Mg (0.500, 0.500, 0.857): 1 B at 2.71 Å, 2 Ni at 2.90 Å, 10 Mg at 3.05–3.40 Å
   Mg (0.500, 0.000, 0.400): 1 Ni at 2.85 Å, 10 Mg at 3.01–3.37 Å
   Mg (0.000, 0.500, 0.489): 2 B at 2.61 Å, 10 Mg at 2.84–3.37 Å
   Mg (0.000, 0.256, 0.135): 2 B at 2.43 Å, 2 Ni at 2.55 Å, 8 Mg at 2.65–3.09 Å
   Mg (0.000, 0.000, 0.747): 2 Ni at 2.61 Å, 10 Mg at 3.09–3.40 Å
   Ni (0.500, 0.000, 0.999): 9 Mg at 2.55–2.90 Å
   B (0.500, 0.500, 0.237): 7 Mg at 2.43–2.71 Å

---

Crystal structures (±0.07 eV/atom)

### TbY3Ni8B8C4
Space group P4/mmm (No. 123), 24 atoms in the conventional cell
Cell: a = 3.523 Å, c = 20.896 Å
Tb ×1 at 0.5000 0.5000 0.0000; neighbours 4 C at 2.49 Å, 8 B at 2.90 Å, 8 Ni at 3.15 Å, 4 Tb at 3.52 Å
Y ×2 at 0.0000 0.0000 0.2500; neighbours 4 C at 2.49 Å, 8 B at 2.90 Å, 8 Ni at 3.15 Å, 4 Y at 3.52 Å
Y ×1 at 0.5000 0.5000 0.5000; neighbours 4 C at 2.49 Å, 8 B at 2.90 Å, 8 Ni at 3.15 Å, 4 Y at 3.52 Å
Ni ×4 at 0.0000 0.5000 0.1250; neighbours 4 B at 2.09 Å, 4 Ni at 2.49 Å, 2 Y at 3.15 Å, 2 Tb at 3.15 Å
Ni ×4 at 0.5000 0.0000 0.3749; neighbours 4 B at 2.09 Å, 4 Ni at 2.49 Å, 4 Y at 3.15 Å
B ×2 at 0.5000 0.5000 0.1789; neighbours 1 C at 1.48 Å, 4 Ni at 2.09 Å, 4 Y at 2.90 Å
B ×2 at 0.0000 0.0000 0.4291; neighbours 1 C at 1.48 Å, 4 Ni at 2.09 Å, 4 Y at 2.90 Å
B ×2 at 0.5000 0.5000 0.6793; neighbours 1 C at 1.48 Å, 4 Ni at 2.09 Å, 4 Y at 2.90 Å
B ×2 at 0.0000 0.0000 0.9290; neighbours 1 C at 1.48 Å, 4 Ni at 2.09 Å, 4 Tb at 2.90 Å
C ×1 at 0.0000 0.0000 0.0000; neighbours 2 B at 1.48 Å, 4 Tb at 2.49 Å
C ×2 at 0.5000 0.5000 0.2498; neighbours 2 B at 1.48 Å, 4 Y at 2.49 Å
C ×1 at 0.0000 0.0000 0.5000; neighbours 2 B at 1.48 Å, 4 Y at 2.49 Å
Volume 259.3 Å³ per formula unit, formation energy -0.544 eV/atom

### Tb4YNi10B10C5
Space group I4/mmm (No. 139), 60 atoms in the conventional cell
Cell: a = 3.534 Å, c = 52.007 Å
Tb ×4 at 0.5000 0.5000 0.6001; neighbours 4 C at 2.50 Å, 8 B at 2.91 Å, 8 Ni at 3.14 Å, 4 Tb at 3.53 Å
Tb ×4 at 0.0000 0.0000 0.7001; neighbours 4 C at 2.50 Å, 8 B at 2.91 Å, 8 Ni at 3.14 Å, 4 Tb at 3.53 Å
Y ×2 at 0.0000 0.0000 0.5000; neighbours 4 C at 2.50 Å, 8 B at 2.90 Å, 8 Ni at 3.15 Å, 4 Y at 3.53 Å
Ni ×8 at 0.5000 0.0000 0.5500; neighbours 4 B at 2.09 Å, 4 Ni at 2.50 Å, 2 Tb at 3.15 Å, 2 Y at 3.15 Å
Ni ×8 at 0.0000 0.5000 0.6501; neighbours 4 B at 2.09 Å, 4 Ni at 2.50 Å, 4 Tb at 3.14 Å
Ni ×4 at 0.5000 0.0000 0.7500; neighbours 4 B at 2.09 Å, 4 Ni at 2.50 Å, 4 Tb at 3.14 Å
B ×4 at 0.0000 0.0000 0.5716; neighbours 1 C at 1.48 Å, 4 Ni at 2.09 Å, 4 Tb at 2.91 Å
B ×4 at 0.5000 0.5000 0.6715; neighbours 1 C at 1.48 Å, 4 Ni at 2.09 Å, 4 Tb at 2.91 Å
B ×4 at 0.0000 0.0000 0.7715; neighbours 1 C at 1.48 Å, 4 Ni at 2.09 Å, 4 Tb at 2.91 Å
B ×4 at 0.5000 0.5000 0.8714; neighbours 1 C at 1.48 Å, 4 Ni at 2.09 Å, 4 Tb at 2.91 Å
B ×4 at 0.0000 0.0000 0.9715; neighbours 1 C at 1.48 Å, 4 Ni at 2.09 Å, 4 Y at 2.90 Å
C ×2 at 0.5000 0.5000 0.5000; neighbours 2 B at 1.48 Å, 4 Y at 2.50 Å
C ×4 at 0.0000 0.0000 0.6001; neighbours 2 B at 1.48 Å, 4 Tb at 2.50 Å
C ×4 at 0.5000 0.5000 0.7001; neighbours 2 B at 1.48 Å, 4 Tb at 2.50 Å
Volume 324.8 Å³ per formula unit, formation energy -0.532 eV/atom

### ThNi2B2C
Space group I4/mmm (No. 139), 12 atoms in the conventional cell
Cell: a = 3.661 Å, c = 10.264 Å
Th ×2 at 0.0000 0.0000 0.5000; neighbours 4 C at 2.59 Å, 8 B at 2.99 Å, 8 Ni at 3.15 Å, 4 Th at 3.66 Å
Ni ×4 at 0.0000 0.5000 0.2500; neighbours 4 B at 2.12 Å, 4 Ni at 2.59 Å, 4 Th at 3.15 Å
B ×4 at 0.0000 0.0000 0.1463; neighbours 1 C at 1.50 Å, 4 Ni at 2.12 Å, 4 Th at 2.99 Å
C ×2 at 0.0000 0.0000 0.0000; neighbours 2 B at 1.50 Å, 4 Th at 2.59 Å
Volume 68.8 Å³ per formula unit, formation energy -0.523 eV/atom
Same arrangement of atoms: YPd2B2C, TbCo2B2C, CeIr2B2C, YCo2B2C

### UNi2B2C
Space group I4/mmm (No. 139), 12 atoms in the conventional cell
Cell: a = 3.490 Å, c = 10.540 Å
U ×2 at 0.0000 0.0000 0.5000; neighbours 4 C at 2.47 Å, 8 B at 2.89 Å, 8 Ni at 3.16 Å, 4 U at 3.49 Å
Ni ×4 at 0.0000 0.5000 0.2500; neighbours 4 B at 2.08 Å, 4 Ni at 2.47 Å, 4 U at 3.16 Å
B ×4 at 0.0000 0.0000 0.1423; neighbours 1 C at 1.50 Å, 4 Ni at 2.08 Å, 4 U at 2.89 Å
C ×2 at 0.0000 0.0000 0.0000; neighbours 2 B at 1.50 Å, 4 U at 2.47 Å
Volume 64.2 Å³ per formula unit, formation energy -0.456 eV/atom
Same arrangement of atoms: TbCo2B2C, YNi2B2C, YCo2B2C, CePt2B2C

---

ZNiB4 (I4/mmm), Z = Ce, Pr, Sm, Gd, Tb, Dy, Ho and Er (±1.2 kcal/mol per atom)

compound  a (Å)  c (Å)  energy of formation (kcal/mol)
CeNiB4    7.586  8.568  -85
PrNiB4    7.645  8.619  -81
SmNiB4    7.573  8.563  -83
GdNiB4    7.542  8.538  -82
TbNiB4    7.514  8.514  -83
DyNiB4    7.495  8.497  -84
HoNiB4    7.478  8.482  -84
ErNiB4    7.462  8.468  -83

---

M2Ni10B5 (Pbca), M = Tb, Dy, Ho and Tm (±0.05 eV/atom)

| compound | a (Å) | b (Å) | c (Å) | volume per formula unit (Å³) | M–B distance (Å) | formation energy from the elements (eV/atom) |
| --- | --- | --- | --- | --- | --- | --- |
| Tb2Ni10B5 | 9.000 | 9.463 | 17.544 | 186.8 | 2.71 | -0.438 |
| Dy2Ni10B5 | 8.979 | 9.447 | 17.523 | 185.8 | 2.71 | -0.447 |
| Ho2Ni10B5 | 8.965 | 9.433 | 17.504 | 185.0 | 2.70 | -0.451 |
| Tm2Ni10B5 | 8.936 | 9.409 | 17.476 | 183.7 | 2.69 | -0.455 |